Crystal structures (computed, machine-learned potential, ±0.05 eV/atom)

### CaH12N2S2O10
Space group C2/c (No. 15), 108 atoms in the conventional cell
Cell: a = 11.672 Å, b = 7.531 Å, c = 11.467 Å, β = 99.46 °
Ca ×4 at 0.5000 0.5675 0.2500; neighbours 8 O at 2.42–2.48 Å
H ×8 at 0.4114 0.3852 0.0079; neighbours 1 O at 0.97 Å
H ×8 at 0.8074 0.9860 0.0497; neighbours 1 O at 0.97 Å
H ×8 at 0.6704 0.9829 0.3088; neighbours 1 N at 1.02 Å
H ×8 at 0.6409 0.1922 0.3584; neighbours 1 N at 1.02 Å
H ×8 at 0.5717 0.8707 0.1021; neighbours 1 O at 0.97 Å
H ×8 at 0.5474 0.8095 0.4636; neighbours 1 O at 0.97 Å
S ×8 at 0.6863 0.1997 0.1807; neighbours 3 O at 1.45 Å, 1 N at 1.61 Å
N ×8 at 0.6383 0.1067 0.2893; neighbours 2 H at 1.02 Å, 1 S at 1.61 Å
O ×8 at 0.8809 0.9279 0.0767; neighbours 2 H at 0.97 Å, 1 Ca at 2.47 Å
O ×8 at 0.6882 0.7280 0.2937; neighbours 1 S at 1.46 Å, 1 Ca at 2.48 Å
O ×8 at 0.6572 0.0776 0.0804; neighbours 1 S at 1.47 Å
O ×8 at 0.6251 0.3681 0.1627; neighbours 1 S at 1.45 Å, 1 Ca at 2.42 Å
O ×8 at 0.5211 0.7676 0.0890; neighbours 2 H at 0.97 Å, 1 Ca at 2.43 Å
Volume 248.6 Å³ per formula unit, formation energy -1.252 eV/atom

### K2Hg3S3O10
Space group Pnma (No. 62), 72 atoms in the conventional cell
Cell: a = 7.293 Å, b = 20.528 Å, c = 7.773 Å
K ×8 at 0.8609 0.4409 0.8665; neighbours 9 O at 2.76–3.31 Å
Hg ×8 at 0.2258 0.1701 0.2343; neighbours 2 O at 2.08–2.68 Å, 1 S at 2.33 Å
Hg ×4 at 0.5504 0.2500 0.9082; neighbours 2 O at 2.05–2.64 Å, 1 S at 2.32 Å
S ×4 at 0.4924 0.7500 0.3872; neighbours 3 O at 1.47 Å, 1 Hg at 2.32 Å
S ×8 at 0.3683 0.0846 0.0884; neighbours 3 O at 1.46–1.48 Å, 1 Hg at 2.33 Å
O ×8 at 0.5935 0.8092 0.4366; neighbours 1 S at 1.47 Å, 1 K at 2.78 Å
O ×8 at 0.9755 0.8868 0.4939; neighbours 1 S at 1.48 Å, 2 K at 2.87–3.24 Å
O ×4 at 0.0818 0.2500 0.3298; neighbours 3 Hg at 2.05–2.08 Å
O ×8 at 0.5736 0.9633 0.7842; neighbours 1 S at 1.46 Å, 3 K at 2.76–3.31 Å
O ×8 at 0.7697 0.9410 0.0305; neighbours 1 S at 1.46 Å, 3 K at 2.78–2.82 Å
O ×4 at 0.1932 0.2500 0.9628; neighbours 1 S at 1.48 Å, 3 Hg at 2.64–2.68 Å
Volume 290.9 Å³ per formula unit, formation energy -1.372 eV/atom

### CsFeH24Se2O20
Space group Pa-3 (No. 205), 192 atoms in the conventional cell
Cell: a = 12.537 Å
Cs ×4 at 0.0000 0.0000 0.5000; neighbours 12 O at 3.19–3.77 Å
Fe ×4 at 0.5000 0.5000 0.0000; neighbours 6 O at 2.00 Å
H ×24 at 0.2143 0.6206 0.1700; neighbours 1 O at 0.97 Å
H ×24 at 0.2223 0.5031 0.2030; neighbours 1 O at 0.98 Å
H ×24 at 0.5771 0.6953 0.0292; neighbours 1 O at 0.99 Å
H ×24 at 0.4497 0.7077 0.0248; neighbours 1 O at 1.00 Å
Se ×8 at 0.1847 0.8153 0.3153; neighbours 4 O at 1.64 Å
O ×8 at 0.2601 0.7399 0.2399; neighbours 1 Se at 1.64 Å
O ×24 at 0.0629 0.8182 0.2684; neighbours 1 Se at 1.64 Å, 1 Cs at 3.77 Å
O ×24 at 0.2059 0.5487 0.1419; neighbours 2 H at 0.97 Å, 1 Cs at 3.19 Å
O ×24 at 0.5103 0.6586 0.0090; neighbours 2 H at 0.99 Å, 1 Fe at 2.00 Å
Volume 492.6 Å³ per formula unit, formation energy -1.156 eV/atom
Same arrangement of atoms: CsRhH24S2O20, CsCrH24Se2O20

### Li4CO4
Space group P1 (No. 1), 9 atoms in the conventional cell
Cell: a = 4.560 Å, b = 4.648 Å, c = 4.754 Å, α = 103.13 °, β = 112.16 °, γ = 104.87 °
Li ×1 at 0.7295 0.6374 0.9233; neighbours 4 O at 1.88–2.11 Å
Li ×1 at 0.6014 0.9982 0.5878; neighbours 4 O at 1.85–2.02 Å
Li ×1 at 0.3333 0.0348 0.0711; neighbours 4 O at 1.88–2.17 Å
Li ×1 at 0.0544 0.4654 0.4913; neighbours 4 O at 1.84–1.98 Å
C ×1 at 0.0463 0.9644 0.4909; neighbours 4 O at 1.38–1.42 Å
O ×1 at 0.9313 0.8076 0.6718; neighbours 1 C at 1.41 Å, 4 Li at 1.88–1.95 Å
O ×1 at 0.7853 0.0369 0.2860; neighbours 1 C at 1.40 Å, 4 Li at 1.84–2.11 Å
O ×1 at 0.3366 0.2465 0.7100; neighbours 1 C at 1.42 Å, 4 Li at 1.91–2.17 Å
O ×1 at 0.1416 0.7684 0.3064; neighbours 1 C at 1.38 Å, 4 Li at 1.85–2.09 Å
Volume 84.1 Å³ per formula unit, formation energy -1.966 eV/atom